## Relaxed crystal structure (calculated, machine-learned potential, ±0.03 eV/atom)

### K9Li3I2O13
Space group P31c (No. 159), 54 atoms in the conventional cell
Cell: a = 9.372 Å, c = 11.516 Å
K ×6 at 0.5449 0.8991 0.2531
K ×6 at 0.7786 0.9934 0.0173
K ×6 at 0.3768 0.1078 0.2474
Li ×6 at 0.5402 0.5403 0.0008
I ×2 at 0.3333 0.6667 0.9918
I ×2 at 0.6667 0.3333 0.0120
O ×6 at 0.3044 0.8160 0.0858
O ×6 at 0.4861 0.1855 0.9186
O ×6 at 0.1520 0.6289 0.6035
O ×6 at 0.4804 0.8474 0.9005
O ×2 at 0.0000 0.0000 0.1653
Volume 438.0 Å³ per formula unit, formation energy -1.473 eV/atom

* * *

## Relaxed crystal structures (±4 kJ/mol per atom)

### K2LiPrI6
Space group Fm-3m (No. 225), 40 atoms in the conventional cell
Cell: a = 11.872 Å
K ×8 at 0.7500 0.7500 0.2500; neighbours 12 I at 4.20 Å
Li ×4 at 0.0000 0.0000 0.0000; neighbours 6 I at 2.88 Å
Pr ×4 at 0.0000 0.0000 0.5000; neighbours 6 I at 3.06 Å
I ×24 at 0.2574 0.0000 0.5000; neighbours 1 Li at 2.88 Å, 1 Pr at 3.06 Å, 4 K at 4.20 Å
Volume 418.3 Å³ per formula unit, formation energy -1487 kJ/mol

### K2LiSbI6
Space group Fm-3m (No. 225), 40 atoms in the conventional cell
Cell: a = 11.672 Å
K ×8 at 0.2500 0.2500 0.2500; neighbours 12 I at 4.13 Å
Li ×4 at 0.5000 0.0000 0.5000; neighbours 6 I at 2.88 Å
Sb ×4 at 0.0000 0.5000 0.0000; neighbours 6 I at 2.96 Å
I ×24 at 0.2535 0.0000 0.5000; neighbours 1 Li at 2.88 Å, 1 Sb at 2.96 Å, 4 K at 4.13 Å
Volume 397.5 Å³ per formula unit, formation energy -972 kJ/mol

### K2LiYI6
Space group Fm-3m (No. 225), 40 atoms in the conventional cell
Cell: a = 11.712 Å
K ×8 at 0.2500 0.2500 0.2500; neighbours 12 I at 4.14 Å
Li ×4 at 0.0000 0.0000 0.0000; neighbours 6 I at 2.89 Å
Y ×4 at 0.5000 0.0000 0.0000; neighbours 6 I at 2.97 Å
I ×24 at 0.7536 0.5000 0.5000; neighbours 1 Li at 2.89 Å, 1 Y at 2.97 Å, 4 K at 4.14 Å
Volume 401.6 Å³ per formula unit, formation energy -1499 kJ/mol

### KMgNiIO6
Space group P312 (No. 149), 10 atoms in the conventional cell
Cell: a = 5.335 Å, c = 5.365 Å
K ×1 at 0.0000 0.0000 0.0000; neighbours 6 O at 2.61 Å
Mg ×1 at 0.6667 0.3333 0.0000; neighbours 6 O at 2.14 Å
Ni ×1 at 0.3333 0.6667 0.5000; neighbours 6 O at 2.13 Å
I ×1 at 0.6667 0.3333 0.5000; neighbours 6 O at 1.88 Å
O ×6 at 0.4129 0.0353 0.7139; neighbours 1 I at 1.88 Å, 1 Ni at 2.13 Å, 1 Mg at 2.14 Å, 1 K at 2.61 Å
Volume 132.3 Å³ per formula unit, formation energy -1263 kJ/mol

### KMnIO6
Space group P312 (No. 149), 9 atoms in the conventional cell
Cell: a = 5.020 Å, c = 5.918 Å
K ×1 at 0.0000 0.0000 0.5000; neighbours 6 O at 2.69 Å
Mn ×1 at 0.6667 0.3333 0.0000; neighbours 6 O at 1.90 Å
I ×1 at 0.3333 0.6667 0.0000; neighbours 6 O at 1.88 Å
O ×6 at 0.0038 0.6222 0.1784; neighbours 1 I at 1.88 Å, 1 Mn at 1.90 Å, 1 K at 2.69 Å
Volume 129.2 Å³ per formula unit, formation energy -1048 kJ/mol

### K2MoI4O14
Space group C2/c (No. 15), 84 atoms in the conventional cell
Cell: a = 12.835 Å, b = 6.025 Å, c = 17.626 Å, β = 102.46 °
K ×8 at 0.1867 0.9983 0.4641; neighbours 10 O at 2.70–3.54 Å
Mo ×4 at 0.0000 0.1050 0.7500; neighbours 6 O at 1.71–2.23 Å
I ×8 at 0.0344 0.4199 0.5909; neighbours 4 O at 1.79–2.28 Å, 1 I at 3.28 Å
I ×8 at 0.2151 0.4826 0.3202; neighbours 3 O at 1.78–1.84 Å
O ×8 at 0.4787 0.6776 0.6397; neighbours 1 I at 1.91 Å, 1 Mo at 1.95 Å, 1 K at 2.70 Å
O ×8 at 0.4430 0.8292 0.5012; neighbours 2 I at 1.84–2.28 Å, 2 K at 2.74–3.37 Å
O ×8 at 0.1519 0.2749 0.5797; neighbours 1 I at 1.79 Å, 2 K at 2.73–2.74 Å
O ×8 at 0.1086 0.6090 0.2461; neighbours 1 I at 1.84 Å, 1 Mo at 2.23 Å
O ×8 at 0.1405 0.3989 0.3910; neighbours 1 I at 1.80 Å, 2 K at 2.74–3.06 Å
O ×8 at 0.2786 0.7249 0.3668; neighbours 1 I at 1.78 Å, 2 K at 2.81–3.21 Å
O ×8 at 0.3927 0.4301 0.7394; neighbours 1 Mo at 1.71 Å, 1 K at 3.54 Å
Volume 332.7 Å³ per formula unit, formation energy -2007 kJ/mol

### K2UMoI2O12
Space group P2_1/c (No. 14), 72 atoms in the conventional cell
Cell: a = 11.324 Å, b = 7.284 Å, c = 15.640 Å, β = 108.04 °
K ×4 at 0.2581 0.7591 0.1410; neighbours 8 O at 2.67–3.27 Å
K ×4 at 0.4987 0.7462 0.4531; neighbours 8 O at 2.70–3.34 Å
U ×4 at 0.8302 0.9916 0.1416; neighbours 7 O at 1.79–2.41 Å
Mo ×4 at 0.9225 0.7459 0.4477; neighbours 4 O at 1.72–1.83 Å
I ×4 at 0.5934 0.7890 0.2309; neighbours 3 O at 1.79–1.83 Å
I ×4 at 0.8204 0.0127 0.6104; neighbours 3 O at 1.78–1.82 Å
O ×4 at 0.2203 0.1807 0.3303; neighbours 1 I at 1.82 Å, 1 U at 2.41 Å
O ×4 at 0.2193 0.6997 0.8260; neighbours 1 I at 1.82 Å, 1 U at 2.41 Å, 2 K at 3.07–3.20 Å
O ×4 at 0.0792 0.2946 0.4383; neighbours 1 Mo at 1.81 Å, 1 U at 2.34 Å
O ×4 at 0.8926 0.9749 0.4234; neighbours 1 Mo at 1.72 Å, 1 K at 2.67 Å
O ×4 at 0.5122 0.1816 0.8798; neighbours 1 I at 1.79 Å, 3 K at 2.70–3.34 Å
O ×4 at 0.9266 0.1883 0.0645; neighbours 1 Mo at 1.83 Å, 1 U at 2.35 Å, 1 K at 3.27 Å
O ×4 at 0.5053 0.8927 0.2957; neighbours 1 I at 1.79 Å, 2 K at 2.71–3.23 Å
O ×4 at 0.9667 0.9887 0.2378; neighbours 1 U at 1.79 Å
O ×4 at 0.8055 0.8818 0.8753; neighbours 1 Mo at 1.72 Å, 1 K at 2.70 Å
O ×4 at 0.6948 0.5047 0.5440; neighbours 1 U at 1.80 Å, 2 K at 2.84–2.86 Å
O ×4 at 0.6986 0.5187 0.7323; neighbours 1 I at 1.83 Å, 1 U at 2.36 Å, 1 K at 2.77 Å
O ×4 at 0.3145 0.5178 0.9860; neighbours 1 I at 1.78 Å, 3 K at 2.84–3.21 Å
Volume 306.7 Å³ per formula unit, formation energy -3059 kJ/mol

### RbK2MoI6
Space group Fm-3m (No. 225), 40 atoms in the conventional cell
Cell: a = 12.196 Å
K ×8 at 0.7500 0.2500 0.7500; neighbours 12 I at 4.32 Å
Rb ×4 at 0.0000 0.0000 0.0000; neighbours 6 I at 3.33 Å
Mo ×4 at 0.5000 0.5000 0.5000; neighbours 6 I at 2.77 Å
I ×24 at 0.7273 0.0000 0.0000; neighbours 1 Mo at 2.77 Å, 1 Rb at 3.33 Å, 4 K at 4.32 Å
Volume 453.5 Å³ per formula unit, formation energy -954 kJ/mol